Relaxed crystal structures (calculated, ±0.7 kcal/mol per atom)

Li6Sr3Ta2O11
Space group Pmma (No. 51), 44 atoms in the conventional cell
Cell: a = 10.529 Å, b = 8.297 Å, c = 5.795 Å
Sr ×2 at 0.2500 0.5000 0.1166; neighbours 8 O at 2.46–2.72 Å
Sr ×4 at 0.5000 0.7627 0.0000; neighbours 8 O at 2.52–2.76 Å
Li ×4 at 0.2500 0.8148 0.2814; neighbours 4 O at 1.80–2.04 Å
Li ×4 at 0.5000 0.8568 0.5000; neighbours 4 O at 1.99–2.06 Å
Li ×4 at 0.2500 0.6458 0.6496; neighbours 5 O at 2.07–2.21 Å
Ta ×2 at 0.2500 0.0000 0.7621; neighbours 5 O at 1.86–1.99 Å
Ta ×2 at 0.5000 0.5000 0.5000; neighbours 6 O at 1.98–2.01 Å
O ×4 at 0.4392 0.0000 0.7522; neighbours 2 Li at 1.99 Å, 1 Ta at 1.99 Å, 2 Sr at 2.52 Å
O ×4 at 0.3932 0.5000 0.7822; neighbours 1 Ta at 1.98 Å, 2 Li at 2.08 Å, 3 Sr at 2.46–2.76 Å
O ×8 at 0.8893 0.6738 0.6316; neighbours 3 Li at 1.94–2.21 Å, 1 Ta at 2.01 Å, 2 Sr at 2.52–2.54 Å
O ×4 at 0.2500 0.8008 0.9303; neighbours 1 Ta at 1.92 Å, 2 Li at 2.04–2.07 Å, 3 Sr at 2.68–2.72 Å
O ×2 at 0.2500 0.0000 0.4417; neighbours 2 Li at 1.80 Å, 1 Ta at 1.86 Å
Volume 253.1 Å³ per formula unit, formation energy -1455 kcal/mol

Li2SrTa2O7
Space group Cmcm (No. 63), 48 atoms in the conventional cell
Cell: a = 18.002 Å, b = 5.572 Å, c = 5.561 Å
Sr ×4 at 0.5000 0.2553 0.2500; neighbours 12 O at 2.53–3.05 Å
Li ×8 at 0.7600 0.0000 0.5000; neighbours 5 O at 2.00–2.25 Å
Ta ×8 at 0.6154 0.2462 0.7500; neighbours 6 O at 1.86–2.09 Å
O ×8 at 0.5952 0.0000 0.0000; neighbours 2 Ta at 1.99 Å, 2 Sr at 2.63 Å
O ×8 at 0.7816 0.2803 0.2500; neighbours 1 Ta at 1.86 Å, 4 Li at 2.00–2.13 Å
O ×8 at 0.8852 0.0000 0.0000; neighbours 2 Ta at 1.98 Å, 1 Li at 2.25 Å, 2 Sr at 2.84 Å
O ×4 at 0.0000 0.7912 0.7500; neighbours 2 Ta at 2.09 Å, 4 Sr at 2.53–3.05 Å
Volume 139.4 Å³ per formula unit, formation energy -852 kcal/mol

Li2SrTa2O7
Space group I4/mmm (No. 139), 24 atoms in the conventional cell
Cell: a = 3.938 Å, c = 18.081 Å
Sr ×2 at 0.5000 0.5000 0.5000; neighbours 12 O at 2.73–2.78 Å
Li ×4 at 0.0000 0.5000 0.2500; neighbours 4 O at 2.05 Å
Ta ×4 at 0.5000 0.5000 0.1153; neighbours 6 O at 1.87–2.08 Å
O ×2 at 0.0000 0.0000 0.5000; neighbours 2 Ta at 2.08 Å, 4 Sr at 2.78 Å
O ×8 at 0.5000 0.0000 0.1044; neighbours 2 Ta at 1.98 Å, 2 Sr at 2.73 Å
O ×4 at 0.0000 0.0000 0.2814; neighbours 1 Ta at 1.87 Å, 4 Li at 2.05 Å
Volume 140.2 Å³ per formula unit, formation energy -851 kcal/mol
Same arrangement of atoms: Li2LaTa2O7, Li2CaTa2O7

LiSr2TeO6
Space group Pm (No. 6), 20 atoms in the conventional cell
Cell: a = 5.500 Å, b = 8.179 Å, c = 5.583 Å, β = 90.45 °
Sr ×2 at 0.9957 0.2325 0.5077; neighbours 11 O at 2.54–3.19 Å
Sr ×2 at 0.5115 0.2366 0.0063; neighbours 11 O at 2.54–2.95 Å
Li ×1 at 0.9933 0.5000 0.9611; neighbours 6 O at 1.93–2.36 Å
Li ×1 at 0.4992 0.0000 0.5071; neighbours 6 O at 1.97–2.19 Å
Te ×1 at 0.0072 0.0000 0.0087; neighbours 6 O at 1.89–1.92 Å
Te ×1 at 0.4884 0.5000 0.5179; neighbours 6 O at 1.85–1.97 Å
O ×1 at 0.7565 0.0000 0.2427; neighbours 1 Te at 1.91 Å, 1 Li at 2.05 Å, 4 Sr at 2.70–2.74 Å
O ×1 at 0.2539 0.0000 0.7717; neighbours 1 Te at 1.90 Å, 1 Li at 2.01 Å, 4 Sr at 2.73–2.79 Å
O ×1 at 0.6873 0.5000 0.7877; neighbours 1 Te at 1.85 Å, 1 Li at 1.93 Å, 4 Sr at 2.66–3.19 Å
O ×1 at 0.3549 0.5000 0.1911; neighbours 1 Te at 1.96 Å, 1 Li at 2.36 Å, 2 Sr at 2.54 Å
O ×1 at 0.7687 0.0000 0.7587; neighbours 1 Te at 1.91 Å, 1 Li at 2.03 Å, 4 Sr at 2.68–2.77 Å
O ×1 at 0.2432 0.0000 0.2576; neighbours 1 Te at 1.89 Å, 1 Li at 1.97 Å, 4 Sr at 2.73–2.81 Å
O ×1 at 0.7515 0.5000 0.2803; neighbours 1 Te at 1.97 Å, 1 Li at 2.23 Å, 4 Sr at 2.86–2.95 Å
O ×1 at 0.1795 0.5000 0.6544; neighbours 1 Te at 1.87 Å, 1 Li at 2.00 Å, 2 Sr at 2.54 Å
O ×2 at 0.0073 0.2348 0.0080; neighbours 1 Te at 1.92 Å, 1 Li at 2.19 Å, 4 Sr at 2.73–2.79 Å
O ×2 at 0.4939 0.2682 0.5084; neighbours 1 Te at 1.90 Å, 1 Li at 2.19 Å, 4 Sr at 2.76–2.82 Å
Volume 125.6 Å³ per formula unit, formation energy -513 kcal/mol

* * *

Relaxed crystal structures (±3 kJ/mol per atom)

LiTa4O12
Space group P1 (No. 1), 17 atoms in the conventional cell
Cell: a = 6.580 Å, b = 6.597 Å, c = 6.642 Å, α = 111.67 °, β = 109.00 °, γ = 107.38 °
Li ×1 at 0.9506 0.0064 0.9531
Ta ×1 at 0.4703 0.9855 0.9826
Ta ×1 at 0.0153 0.5200 0.9983
Ta ×1 at 0.5158 0.4939 0.5304
Ta ×1 at 0.9967 0.0074 0.4825
O ×1 at 0.0307 0.7221 0.3013
O ×1 at 0.3087 0.7304 0.0365
O ×1 at 0.5630 0.2760 0.2918
O ×1 at 0.8089 0.0075 0.2073
O ×1 at 0.6901 0.7275 0.4293
O ×1 at 0.1950 0.3770 0.2031
O ×1 at 0.8219 0.6187 0.8140
O ×1 at 0.3018 0.2685 0.5708
O ×1 at 0.1935 0.9885 0.8004
O ×1 at 0.5019 0.7929 0.7052
O ×1 at 0.7133 0.2689 0.9743
O ×1 at 0.9227 0.2090 0.7191
Volume 222.7 Å³ per formula unit, formation energy -4054 kJ/mol

Li3TaO4
Space group P2/c (No. 13), 48 atoms in the conventional cell
Cell: a = 5.986 Å, b = 5.963 Å, c = 12.731 Å, β = 103.52 °
Li ×4 at 0.1742 0.8768 0.5918
Li ×4 at 0.8754 0.3747 0.9172
Li ×4 at 0.3249 0.3754 0.9249
Li ×2 at 0.0000 0.3911 0.2500
Li ×2 at 0.0000 0.8331 0.2500
Li ×2 at 0.5000 0.1196 0.7500
Ta ×4 at 0.6992 0.1227 0.0836
Ta ×2 at 0.5000 0.5900 0.7500
O ×4 at 0.9038 0.3610 0.0794
O ×4 at 0.5649 0.6412 0.9084
O ×4 at 0.9075 0.1141 0.5881
O ×4 at 0.7290 0.8609 0.7419
O ×4 at 0.5707 0.1122 0.9251
O ×4 at 0.7407 0.3860 0.7549
Volume 73.6 Å³ per formula unit, formation energy -2124 kJ/mol